Crystal structures (computed, from a machine-learned potential, ±3 kJ/mol per atom)

Li4MnFe3P4O16
Space group Pm (No. 6), 28 atoms in the conventional cell
Cell: a = 4.670 Å, b = 5.988 Å, c = 10.284 Å, β = 90.09 °
Li ×2 at 0.9980 0.7494 0.0023; neighbours 6 O at 2.07–2.17 Å
Li ×2 at 0.5014 0.7495 0.4985; neighbours 6 O at 2.06–2.18 Å
Mn ×1 at 0.0216 0.0000 0.7194; neighbours 6 O at 2.10–2.25 Å
Fe ×1 at 0.5271 0.5000 0.7814; neighbours 6 O at 2.05–2.22 Å
Fe ×1 at 0.9727 0.5000 0.2806; neighbours 6 O at 2.05–2.24 Å
Fe ×1 at 0.4702 0.0000 0.2190; neighbours 6 O at 2.06–2.24 Å
P ×1 at 0.5799 0.0000 0.9095; neighbours 4 O at 1.52–1.55 Å
P ×1 at 0.0902 0.5000 0.5925; neighbours 4 O at 1.52–1.55 Å
P ×1 at 0.9158 0.0000 0.4041; neighbours 4 O at 1.52–1.55 Å
P ×1 at 0.4159 0.5000 0.0939; neighbours 4 O at 1.52–1.55 Å
O ×1 at 0.2903 0.5000 0.9557; neighbours 1 P at 1.54 Å, 2 Li at 2.08 Å, 1 Fe at 2.11 Å
O ×1 at 0.2552 0.0000 0.9077; neighbours 1 P at 1.52 Å, 2 Li at 2.15 Å, 1 Mn at 2.22 Å
O ×2 at 0.7118 0.7961 0.8379; neighbours 1 P at 1.55 Å, 1 Fe at 2.05 Å, 1 Li at 2.17 Å, 1 Mn at 2.25 Å
O ×2 at 0.2274 0.2967 0.6624; neighbours 1 P at 1.55 Å, 1 Mn at 2.10 Å, 1 Li at 2.14 Å, 1 Fe at 2.22 Å
O ×1 at 0.7650 0.5000 0.5969; neighbours 1 P at 1.52 Å, 2 Li at 2.18 Å, 1 Fe at 2.20 Å
O ×1 at 0.7894 0.0000 0.5418; neighbours 1 P at 1.54 Å, 2 Li at 2.06 Å, 1 Mn at 2.12 Å
O ×1 at 0.2103 0.5000 0.4534; neighbours 1 P at 1.54 Å, 2 Li at 2.07 Å, 1 Fe at 2.09 Å
O ×1 at 0.2410 0.0000 0.4028; neighbours 1 P at 1.52 Å, 2 Li at 2.17 Å, 1 Fe at 2.17 Å
O ×2 at 0.7824 0.7959 0.3332; neighbours 1 P at 1.55 Å, 2 Fe at 2.05–2.24 Å, 1 Li at 2.17 Å
O ×2 at 0.2820 0.2962 0.1649; neighbours 1 P at 1.55 Å, 2 Fe at 2.06–2.24 Å, 1 Li at 2.15 Å
O ×1 at 0.7412 0.5000 0.0961; neighbours 1 P at 1.52 Å, 2 Li at 2.15 Å, 1 Fe at 2.18 Å
O ×1 at 0.7083 0.0000 0.0469; neighbours 1 P at 1.53 Å, 2 Li at 2.07 Å, 1 Fe at 2.09 Å
Volume 287.6 Å³ per formula unit, formation energy -6578 kJ/mol

---

Li4Mn3FeP4O16
Space group P-1 (No. 2), 56 atoms in the conventional cell
Cell: a = 7.649 Å, b = 7.650 Å, c = 10.353 Å, α = 90.04 °, β = 90.04 °, γ = 104.28 °
Li ×1 at 0.0000 0.0000 0.0000; neighbours 6 O at 2.07–2.19 Å
Li ×1 at 0.0000 0.5000 0.5000; neighbours 6 O at 2.10–2.18 Å
Li ×1 at 0.5000 0.0000 0.5000; neighbours 6 O at 2.07–2.18 Å
Li ×2 at 0.2511 0.2480 0.5010; neighbours 6 O at 2.08–2.20 Å
Li ×2 at 0.7485 0.2472 0.9983; neighbours 6 O at 2.07–2.24 Å
Li ×1 at 0.5000 0.5000 0.0000; neighbours 6 O at 2.08–2.21 Å
Mn ×2 at 0.3613 0.1117 0.7803; neighbours 6 O at 2.11–2.28 Å
Mn ×2 at 0.1369 0.3873 0.2195; neighbours 6 O at 2.11–2.28 Å
Mn ×2 at 0.3602 0.6107 0.7193; neighbours 6 O at 2.12–2.25 Å
Fe ×2 at 0.8602 0.1096 0.7188; neighbours 6 O at 2.06–2.24 Å
P ×2 at 0.0775 0.3279 0.9067; neighbours 4 O at 1.52–1.55 Å
P ×2 at 0.4189 0.1693 0.0925; neighbours 4 O at 1.52–1.55 Å
P ×2 at 0.5836 0.3306 0.5916; neighbours 4 O at 1.52–1.55 Å
P ×2 at 0.0805 0.8333 0.5901; neighbours 4 O at 1.52–1.56 Å
O ×2 at 0.0862 0.1299 0.3391; neighbours 1 P at 1.56 Å, 1 Fe at 2.06 Å, 1 Li at 2.16 Å, 1 Mn at 2.28 Å
O ×2 at 0.2573 0.0073 0.0964; neighbours 1 P at 1.52 Å, 2 Li at 2.17–2.19 Å, 1 Fe at 2.21 Å
O ×2 at 0.1111 0.1594 0.8371; neighbours 1 P at 1.55 Å, 1 Mn at 2.12 Å, 1 Li at 2.13 Å, 1 Fe at 2.23 Å
O ×2 at 0.0171 0.2678 0.0447; neighbours 1 P at 1.54 Å, 2 Li at 2.07 Å, 1 Mn at 2.13 Å
O ×2 at 0.4801 0.2309 0.9549; neighbours 1 P at 1.54 Å, 2 Li at 2.07 Å, 1 Mn at 2.12 Å
O ×2 at 0.3850 0.3376 0.1620; neighbours 1 P at 1.55 Å, 2 Mn at 2.11–2.25 Å, 1 Li at 2.14 Å
O ×2 at 0.5876 0.1356 0.1617; neighbours 1 P at 1.55 Å, 2 Mn at 2.11–2.25 Å, 1 Li at 2.14 Å
O ×2 at 0.0907 0.6382 0.1631; neighbours 1 P at 1.55 Å, 1 Mn at 2.12 Å, 1 Li at 2.13 Å, 1 Fe at 2.24 Å
O ×2 at 0.2395 0.4894 0.9028; neighbours 1 P at 1.52 Å, 2 Li at 2.21–2.24 Å, 1 Mn at 2.22 Å
O ×2 at 0.2563 0.5061 0.4063; neighbours 1 P at 1.52 Å, 2 Li at 2.18–2.20 Å, 1 Mn at 2.23 Å
O ×2 at 0.7562 0.0065 0.4061; neighbours 1 P at 1.52 Å, 2 Li at 2.16–2.18 Å, 1 Mn at 2.22 Å
O ×2 at 0.4157 0.3638 0.6620; neighbours 1 P at 1.55 Å, 2 Mn at 2.12–2.24 Å, 1 Li at 2.14 Å
O ×2 at 0.6209 0.1642 0.6622; neighbours 1 P at 1.55 Å, 1 Fe at 2.06 Å, 1 Li at 2.16 Å, 1 Mn at 2.28 Å
O ×2 at 0.1133 0.6651 0.6605; neighbours 1 P at 1.55 Å, 2 Mn at 2.12–2.23 Å, 1 Li at 2.14 Å
O ×2 at 0.0182 0.7713 0.4528; neighbours 1 P at 1.54 Å, 2 Li at 2.08–2.10 Å, 1 Fe at 2.11 Å
O ×2 at 0.5204 0.2674 0.4547; neighbours 1 P at 1.54 Å, 2 Li at 2.07–2.08 Å, 1 Mn at 2.13 Å
Volume 293.5 Å³ per formula unit, formation energy -6861 kJ/mol

---

Li16Mn15FeP16O64
Space group Pm (No. 6), 112 atoms in the conventional cell
Cell: a = 4.703 Å, b = 24.238 Å, c = 10.375 Å, β = 90.02 °
Li: neighbours 6 O at 2.07–2.23 Å
Mn: neighbours 6 O at 2.11–2.28 Å
Fe: neighbours 6 O at 2.06–2.24 Å
P: neighbours 4 O at 1.52–1.55 Å
O: neighbours 1 P at 1.52–1.55 Å, 1 to 2 Li at 2.07–2.23 Å, 0 to 2 Mn at 2.11–2.28 Å, 0 to 1 Fe at 2.06–2.24 Å
Volume 1182.6 Å³ per formula unit, formation energy -27871 kJ/mol

---

Li2MnFeP2O8
Space group Pm (No. 6), 84 atoms in the conventional cell
Cell: a = 10.320 Å, b = 6.012 Å, c = 14.048 Å, β = 90.00 °
Li: neighbours 6 O at 2.06–2.20 Å
Mn: neighbours 6 O at 2.10–2.26 Å
Fe: neighbours 6 O at 2.06–2.24 Å
P: neighbours 4 O at 1.52–1.56 Å
O: neighbours 1 P at 1.52–1.56 Å, 1 to 2 Li at 2.06–2.20 Å, 0 to 2 Fe at 2.06–2.24 Å, 0 to 2 Mn at 2.10–2.26 Å
Volume 145.3 Å³ per formula unit, formation energy -3359 kJ/mol

---

Li7Mn2Fe6P8O32
Space group P1 (No. 1), 55 atoms in the conventional cell
Cell: a = 7.579 Å, b = 7.601 Å, c = 10.229 Å, α = 90.14 °, β = 90.24 °, γ = 103.67 °
Li ×1 at 0.7500 0.7449 0.4960; neighbours 6 O at 2.05–2.20 Å
Li ×1 at 0.4938 0.9998 0.4951; neighbours 6 O at 2.04–2.19 Å
Li ×1 at 0.2498 0.2517 0.4953; neighbours 6 O at 2.06–2.22 Å
Li ×1 at 0.0008 0.5003 0.4956; neighbours 6 O at 2.06–2.21 Å
Li ×1 at 0.7541 0.2436 0.0093; neighbours 6 O at 2.01–2.28 Å
Li ×1 at 0.4997 0.4973 0.0026; neighbours 6 O at 2.08–2.23 Å
Li ×1 at 0.2338 0.7577 0.9999; neighbours 6 O at 2.02–2.35 Å
Mn ×1 at 0.3851 0.1370 0.7833; neighbours 6 O at 2.06–2.30 Å
Mn ×1 at 0.8873 0.6379 0.7833; neighbours 6 O at 2.09–2.33 Å
Fe ×1 at 0.8837 0.1317 0.7246; neighbours 6 O at 2.01–2.10 Å
Fe ×1 at 0.3930 0.6437 0.7179; neighbours 6 O at 2.07–2.21 Å
Fe ×1 at 0.6088 0.3587 0.2806; neighbours 6 O at 2.05–2.22 Å
Fe ×1 at 0.1100 0.8632 0.2771; neighbours 6 O at 2.08–2.23 Å
Fe ×1 at 0.1102 0.3562 0.2179; neighbours 6 O at 2.01–2.28 Å
Fe ×1 at 0.6126 0.8612 0.2183; neighbours 6 O at 2.03–2.27 Å
P ×1 at 0.6723 0.9197 0.9068; neighbours 4 O at 1.51–1.58 Å
P ×1 at 0.1704 0.4236 0.9004; neighbours 4 O at 1.52–1.55 Å
P ×1 at 0.6662 0.4114 0.5912; neighbours 4 O at 1.52–1.56 Å
P ×1 at 0.1617 0.9167 0.5908; neighbours 4 O at 1.52–1.57 Å
P ×1 at 0.8328 0.0837 0.4101; neighbours 4 O at 1.52–1.55 Å
P ×1 at 0.3328 0.5852 0.4066; neighbours 4 O at 1.52–1.55 Å
P ×1 at 0.3337 0.0832 0.0968; neighbours 4 O at 1.52–1.56 Å
P ×1 at 0.8347 0.5787 0.0981; neighbours 4 O at 1.50–1.56 Å
O ×1 at 0.2793 0.0241 0.9573; neighbours 1 P at 1.52 Å, 1 Li at 2.02 Å, 1 Mn at 2.06 Å
O ×1 at 0.7712 0.5196 0.9584; neighbours 1 P at 1.54 Å, 2 Li at 2.08–2.14 Å, 1 Mn at 2.11 Å
O ×1 at 0.0046 0.2678 0.8824; neighbours 1 P at 1.52 Å, 1 Fe at 2.01 Å, 1 Li at 2.28 Å
O ×1 at 0.5110 0.7578 0.8983; neighbours 1 P at 1.52 Å, 1 Fe at 2.14 Å, 2 Li at 2.23–2.35 Å
O ×1 at 0.6430 0.0924 0.8328; neighbours 1 P at 1.58 Å, 1 Fe at 2.10 Å, 1 Mn at 2.12 Å, 1 Li at 2.19 Å
O ×1 at 0.3420 0.3910 0.8323; neighbours 1 P at 1.55 Å, 1 Mn at 2.09 Å, 1 Li at 2.15 Å, 1 Fe at 2.21 Å
O ×1 at 0.8362 0.8903 0.8253; neighbours 1 P at 1.56 Å, 1 Fe at 2.06 Å, 1 Mn at 2.09 Å
O ×1 at 0.1423 0.5997 0.8357; neighbours 1 P at 1.55 Å, 1 Li at 2.08 Å, 1 Mn at 2.09 Å, 1 Fe at 2.21 Å
O ×1 at 0.1211 0.0851 0.6626; neighbours 1 P at 1.57 Å, 1 Fe at 2.02 Å, 1 Li at 2.22 Å, 1 Mn at 2.30 Å
O ×1 at 0.8350 0.3706 0.6623; neighbours 1 P at 1.56 Å, 1 Fe at 2.04 Å, 1 Li at 2.21 Å, 1 Mn at 2.33 Å
O ×1 at 0.6332 0.5795 0.6642; neighbours 1 P at 1.55 Å, 1 Fe at 2.07 Å, 1 Li at 2.20 Å, 1 Mn at 2.23 Å
O ×1 at 0.3308 0.8841 0.6637; neighbours 1 P at 1.55 Å, 1 Fe at 2.07 Å, 1 Li at 2.19 Å, 1 Mn at 2.23 Å
O ×1 at 0.5029 0.2515 0.5924; neighbours 1 P at 1.52 Å, 2 Li at 2.14–2.16 Å, 1 Mn at 2.24 Å
O ×1 at 0.0014 0.7539 0.5925; neighbours 1 P at 1.52 Å, 2 Li at 2.13–2.16 Å, 1 Mn at 2.24 Å
O ×1 at 0.7745 0.0246 0.5518; neighbours 1 P at 1.55 Å, 1 Fe at 2.03 Å, 2 Li at 2.16 Å
O ×1 at 0.2714 0.5229 0.5456; neighbours 1 P at 1.54 Å, 2 Li at 2.08 Å, 1 Fe at 2.09 Å
O ×1 at 0.2261 0.9813 0.4537; neighbours 1 P at 1.53 Å, 2 Li at 2.04–2.06 Å, 1 Fe at 2.11 Å
O ×1 at 0.7305 0.4766 0.4538; neighbours 1 P at 1.53 Å, 2 Li at 2.05 Å, 1 Fe at 2.09 Å
O ×1 at 0.9948 0.2450 0.4065; neighbours 1 P at 1.52 Å, 2 Li at 2.12 Å, 1 Fe at 2.21 Å
O ×1 at 0.4954 0.7470 0.4059; neighbours 1 P at 1.52 Å, 2 Li at 2.13 Å, 1 Fe at 2.21 Å
O ×1 at 0.3686 0.4164 0.3358; neighbours 1 P at 1.55 Å, 2 Fe at 2.05–2.25 Å, 1 Li at 2.13 Å
O ×1 at 0.1629 0.6194 0.3357; neighbours 1 P at 1.55 Å, 2 Fe at 2.08–2.28 Å, 1 Li at 2.12 Å
O ×1 at 0.6611 0.1172 0.3418; neighbours 1 P at 1.55 Å, 2 Fe at 2.07–2.27 Å, 1 Li at 2.09 Å
O ×1 at 0.8649 0.9130 0.3404; neighbours 1 P at 1.55 Å, 2 Fe at 2.09–2.23 Å, 1 Li at 2.10 Å
O ×1 at 0.1731 0.1199 0.1761; neighbours 1 P at 1.54 Å, 2 Fe at 2.01–2.16 Å
O ×1 at 0.8641 0.4047 0.1673; neighbours 1 P at 1.56 Å, 2 Fe at 2.05–2.22 Å, 1 Li at 2.07 Å
O ×1 at 0.6664 0.6167 0.1691; neighbours 1 P at 1.56 Å, 2 Fe at 2.06–2.22 Å, 1 Li at 2.18 Å
O ×1 at 0.3708 0.9130 0.1668; neighbours 1 P at 1.56 Å, 2 Fe at 2.03–2.23 Å, 1 Li at 2.19 Å
O ×1 at 0.4974 0.2460 0.0996; neighbours 1 P at 1.53 Å, 1 Fe at 2.12 Å, 2 Li at 2.15 Å
O ×1 at 0.0005 0.7329 0.1033; neighbours 1 P at 1.50 Å, 1 Li at 2.03 Å, 1 Fe at 2.10 Å
O ×1 at 0.2228 0.4703 0.0429; neighbours 1 P at 1.53 Å, 1 Fe at 2.09 Å, 2 Li at 2.10–2.21 Å
O ×1 at 0.7239 0.9785 0.0460; neighbours 1 P at 1.51 Å, 1 Li at 2.01 Å, 1 Fe at 2.07 Å
Volume 572.6 Å³ per formula unit, formation energy -12818 kJ/mol

---

LiMn2Fe2P4O16
Space group Pm (No. 6), 25 atoms in the conventional cell
Cell: a = 4.839 Å, b = 5.795 Å, c = 9.885 Å, β = 90.54 °
Li ×1 at 0.0711 0.5000 0.9459; neighbours 4 O at 1.89–2.10 Å
Mn ×1 at 0.4710 0.5000 0.7633; neighbours 6 O at 2.01–2.19 Å
Mn ×1 at 0.9234 0.0000 0.7121; neighbours 6 O at 1.89–2.32 Å
Fe ×1 at 0.0487 0.5000 0.2811; neighbours 6 O at 1.87–2.15 Å
Fe ×1 at 0.5456 0.0000 0.2308; neighbours 6 O at 1.91–2.14 Å
P ×1 at 0.3834 0.0000 0.9040; neighbours 4 O at 1.52–1.55 Å
P ×1 at 0.9156 0.5000 0.5843; neighbours 4 O at 1.49–1.56 Å
P ×1 at 0.1000 0.0000 0.4090; neighbours 4 O at 1.51–1.57 Å
P ×1 at 0.6006 0.5000 0.1014; neighbours 4 O at 1.51–1.56 Å
O ×1 at 0.6807 0.5000 0.9545; neighbours 1 P at 1.51 Å, 1 Li at 1.89 Å, 1 Mn at 2.14 Å
O ×1 at 0.6875 0.0000 0.8629; neighbours 1 P at 1.53 Å, 1 Mn at 1.89 Å
O ×2 at 0.2296 0.7880 0.8441; neighbours 1 P at 1.55 Å, 1 Li at 2.10 Å, 2 Mn at 2.19–2.32 Å
O ×2 at 0.7731 0.2953 0.6582; neighbours 1 P at 1.56 Å, 2 Mn at 1.93–2.16 Å
O ×1 at 0.2217 0.5000 0.5991; neighbours 1 P at 1.49 Å, 1 Mn at 2.01 Å
O ×1 at 0.1626 0.0000 0.5601; neighbours 1 P at 1.52 Å, 1 Mn at 1.90 Å
O ×1 at 0.8287 0.5000 0.4357; neighbours 1 P at 1.52 Å, 1 Fe at 1.87 Å
O ×1 at 0.7922 0.0000 0.3841; neighbours 1 P at 1.51 Å, 1 Fe at 1.92 Å
O ×2 at 0.2461 0.7960 0.3341; neighbours 1 P at 1.57 Å, 2 Fe at 2.03–2.14 Å
O ×2 at 0.7429 0.2959 0.1775; neighbours 1 P at 1.56 Å, 2 Fe at 2.03–2.15 Å
O ×1 at 0.2873 0.5000 0.1172; neighbours 1 P at 1.53 Å, 1 Li at 1.98 Å, 1 Fe at 2.00 Å
O ×1 at 0.3648 0.0000 0.0579; neighbours 1 P at 1.52 Å, 1 Fe at 1.91 Å
Volume 277.1 Å³ per formula unit, formation energy -5623 kJ/mol

---

Li6MnFe3P6O24
Space group P1 (No. 1), 40 atoms in the conventional cell
Cell: a = 8.367 Å, b = 8.374 Å, c = 8.547 Å, α = 91.45 °, β = 118.53 °, γ = 118.91 °
Li ×1 at 0.0185 0.9359 0.8223; neighbours 4 O at 1.95–2.23 Å
Li ×1 at 0.8967 0.6388 0.1306; neighbours 6 O at 2.01–2.39 Å
Li ×1 at 0.7737 0.3290 0.4523; neighbours 4 O at 1.92–2.18 Å
Li ×1 at 0.1338 0.3930 0.8987; neighbours 5 O at 2.02–2.30 Å
Li ×1 at 0.0072 0.0859 0.1989; neighbours 4 O at 1.94–2.12 Å
Li ×1 at 0.2570 0.7006 0.5670; neighbours 4 O at 1.92–2.09 Å
Mn ×1 at 0.7244 0.1605 0.8729; neighbours 6 O at 1.90–2.25 Å
Fe ×1 at 0.3000 0.8634 0.1518; neighbours 6 O at 1.95–2.17 Å
Fe ×1 at 0.7306 0.6559 0.3723; neighbours 6 O at 1.89–2.05 Å
Fe ×1 at 0.2900 0.3664 0.6495; neighbours 6 O at 1.91–2.07 Å
P ×1 at 0.7997 0.5306 0.7512; neighbours 4 O at 1.51–1.54 Å
P ×1 at 0.4890 0.2580 0.0330; neighbours 4 O at 1.53 Å
P ×1 at 0.2083 0.9670 0.4537; neighbours 4 O at 1.51–1.55 Å
P ×1 at 0.8055 0.0533 0.5671; neighbours 4 O at 1.52–1.56 Å
P ×1 at 0.5340 0.7644 0.9860; neighbours 4 O at 1.53 Å
P ×1 at 0.2254 0.4903 0.2743; neighbours 4 O at 1.51–1.54 Å
O ×1 at 0.4640 0.5800 0.3460; neighbours 1 P at 1.51 Å, 1 Fe at 1.89 Å
O ×1 at 0.8611 0.9089 0.5469; neighbours 1 P at 1.52 Å, 1 Fe at 1.99 Å, 1 Li at 2.01 Å
O ×1 at 0.9580 0.7198 0.9193; neighbours 1 P at 1.54 Å, 2 Li at 1.95–2.14 Å, 1 Fe at 2.17 Å
O ×1 at 0.6862 0.7141 0.1290; neighbours 1 P at 1.53 Å, 1 Fe at 2.05 Å, 1 Li at 2.13 Å
O ×1 at 0.8366 0.5668 0.5931; neighbours 1 P at 1.53 Å, 1 Li at 1.99 Å, 1 Fe at 2.00 Å
O ×1 at 0.8547 0.3808 0.8057; neighbours 1 P at 1.54 Å, 1 Mn at 1.91 Å, 1 Li at 2.02 Å
O ×1 at 0.3373 0.0464 0.0086; neighbours 1 P at 1.53 Å, 1 Fe at 1.98 Å, 1 Li at 2.00 Å
O ×1 at 0.6162 0.3851 0.2366; neighbours 1 P at 1.53 Å, 1 Li at 1.92 Å, 1 Fe at 2.03 Å
O ×1 at 0.0268 0.7578 0.4162; neighbours 1 P at 1.55 Å, 1 Fe at 2.02 Å, 2 Li at 2.04–2.10 Å
O ×1 at 0.5976 0.0175 0.3926; neighbours 1 P at 1.53 Å, 1 Fe at 1.99 Å, 1 Li at 2.18 Å
O ×1 at 0.8052 0.0455 0.7486; neighbours 1 P at 1.56 Å, 1 Mn at 1.94 Å, 1 Li at 2.23 Å
O ×1 at 0.3584 0.7246 0.0231; neighbours 1 P at 1.53 Å, 1 Fe at 1.95 Å, 1 Li at 2.30 Å
O ×1 at 0.6663 0.2949 0.9982; neighbours 1 P at 1.54 Å, 1 Mn at 1.90 Å, 1 Li at 2.38 Å
O ×1 at 0.1995 0.9702 0.2686; neighbours 1 P at 1.55 Å, 1 Fe at 2.00 Å, 2 Li at 2.12–2.39 Å
O ×1 at 0.4156 0.9995 0.6212; neighbours 1 P at 1.51 Å, 1 Mn at 2.07 Å, 1 Li at 2.09 Å
O ×1 at 0.9874 0.2624 0.6071; neighbours 1 P at 1.55 Å, 2 Li at 2.00–2.13 Å, 1 Fe at 2.07 Å
O ×1 at 0.4077 0.6392 0.7819; neighbours 1 P at 1.53 Å, 1 Li at 1.92 Å, 1 Fe at 2.02 Å
O ×1 at 0.6851 0.9776 0.0105; neighbours 1 P at 1.54 Å, 1 Mn at 1.95 Å, 1 Li at 2.02 Å
O ×1 at 0.1655 0.6360 0.2184; neighbours 1 P at 1.54 Å, 1 Fe at 1.95 Å, 1 Li at 2.01 Å
O ×1 at 0.1822 0.4496 0.4289; neighbours 1 P at 1.53 Å, 1 Fe at 1.98 Å, 1 Li at 2.02 Å
O ×1 at 0.3395 0.3115 0.8916; neighbours 1 P at 1.53 Å, 1 Fe at 2.02 Å, 1 Li at 2.16 Å
O ×1 at 0.0807 0.3038 0.1079; neighbours 1 P at 1.53 Å, 2 Li at 1.94–2.11 Å, 1 Mn at 2.25 Å
O ×1 at 0.1574 0.1140 0.4787; neighbours 1 P at 1.52 Å, 1 Fe at 1.96 Å, 1 Li at 2.04 Å
O ×1 at 0.5662 0.4499 0.6886; neighbours 1 P at 1.51 Å, 1 Fe at 1.91 Å
Volume 434.2 Å³ per formula unit, formation energy -9338 kJ/mol

---

Li4Mn2Fe3SbP6O24
Space group P1 (No. 1), 40 atoms in the conventional cell
Cell: a = 8.360 Å, b = 8.416 Å, c = 8.454 Å, α = 62.64 °, β = 62.43 °, γ = 64.82 °
Li ×1 at 0.2314 0.6544 0.8791; neighbours 5 O at 1.93–2.23 Å
Li ×1 at 0.7674 0.3320 0.1392; neighbours 5 O at 1.95–2.23 Å
Li ×1 at 0.4065 0.1763 0.7351; neighbours 3 O at 1.99–2.18 Å
Li ×1 at 0.1257 0.6694 0.4162; neighbours 5 O at 1.98–2.40 Å
Mn ×1 at 0.9916 0.0091 0.0014; neighbours 6 O at 2.06–2.36 Å
Mn ×1 at 0.5667 0.5156 0.4353; neighbours 6 O at 2.13–2.48 Å
Fe ×1 at 0.8709 0.8500 0.8376; neighbours 6 O at 2.02–2.25 Å
Fe ×1 at 0.6440 0.6594 0.6606; neighbours 6 O at 1.93–2.13 Å
Fe ×1 at 0.3547 0.3357 0.3412; neighbours 6 O at 2.00–2.26 Å
Sb ×1 at 0.1789 0.1240 0.1962; neighbours 4 O at 2.11–2.23 Å, 1 P at 2.83 Å
P ×1 at 0.9283 0.5744 0.2527; neighbours 4 O at 1.53–1.54 Å
P ×1 at 0.5920 0.2491 0.9328; neighbours 4 O at 1.52–1.57 Å
P ×1 at 0.2645 0.9014 0.5341; neighbours 4 O at 1.51–1.56 Å, 1 Sb at 2.83 Å
P ×1 at 0.7249 0.0574 0.4748; neighbours 4 O at 1.50–1.57 Å
P ×1 at 0.4375 0.7515 0.0469; neighbours 4 O at 1.49–1.61 Å
P ×1 at 0.0464 0.4604 0.7632; neighbours 4 O at 1.52–1.54 Å
O ×1 at 0.8960 0.5820 0.6672; neighbours 1 P at 1.54 Å, 1 Fe at 1.94 Å, 1 Li at 2.17 Å
O ×1 at 0.5998 0.9256 0.5804; neighbours 1 P at 1.53 Å, 1 Fe at 1.93 Å
O ×1 at 0.9877 0.7354 0.0726; neighbours 1 P at 1.54 Å, 1 Li at 2.01 Å, 1 Mn at 2.11 Å, 1 Fe at 2.25 Å
O ×1 at 0.4351 0.6843 0.9085; neighbours 1 P at 1.53 Å, 1 Li at 1.96 Å, 1 Fe at 2.05 Å
O ×1 at 0.8464 0.4597 0.2270; neighbours 1 P at 1.53 Å, 1 Li at 1.98 Å, 1 Mn at 2.19 Å
O ×1 at 0.7625 0.6604 0.3988; neighbours 1 P at 1.53 Å, 1 Fe at 1.96 Å, 1 Mn at 2.27 Å
O ×1 at 0.7602 0.0799 0.9298; neighbours 1 P at 1.52 Å, 1 Mn at 2.06 Å, 1 Fe at 2.10 Å
O ×1 at 0.6192 0.4039 0.7391; neighbours 1 P at 1.54 Å, 1 Fe at 2.01 Å, 1 Mn at 2.48 Å
O ×1 at 0.8162 0.0416 0.6004; neighbours 1 P at 1.50 Å, 1 Fe at 2.02 Å
O ×1 at 0.4149 0.7193 0.5772; neighbours 1 P at 1.53 Å, 1 Fe at 2.13 Å, 1 Mn at 2.15 Å, 1 Li at 2.23 Å
O ×1 at 0.8670 0.0419 0.2817; neighbours 1 P at 1.54 Å, 1 Li at 2.14 Å, 1 Mn at 2.20 Å
O ×1 at 0.6154 0.7953 0.9899; neighbours 1 P at 1.49 Å, 1 Fe at 2.04 Å
O ×1 at 0.4178 0.1966 0.9644; neighbours 1 P at 1.57 Å, 1 Li at 2.07 Å, 1 Sb at 2.13 Å
O ×1 at 0.1342 0.9382 0.7178; neighbours 1 P at 1.51 Å, 1 Li at 2.15 Å, 1 Fe at 2.25 Å, 1 Mn at 2.36 Å
O ×1 at 0.5811 0.2549 0.4388; neighbours 1 P at 1.57 Å, 1 Mn at 2.13 Å, 1 Fe at 2.14 Å, 2 Li at 2.18–2.23 Å
O ×1 at 0.1721 0.8744 0.4279; neighbours 1 P at 1.56 Å, 1 Li at 1.98 Å, 1 Sb at 2.11 Å
O ×1 at 0.3957 0.6101 0.2494; neighbours 1 P at 1.55 Å, 1 Li at 2.02 Å, 1 Fe at 2.20 Å, 1 Mn at 2.26 Å
O ×1 at 0.2634 0.9344 0.0524; neighbours 1 P at 1.61 Å, 1 Sb at 2.13 Å, 1 Mn at 2.28 Å
O ×1 at 0.2317 0.3967 0.6148; neighbours 1 P at 1.54 Å, 2 Li at 1.99–2.23 Å, 1 Fe at 2.26 Å
O ×1 at 0.0692 0.5872 0.8295; neighbours 1 P at 1.52 Å, 1 Li at 1.93 Å, 1 Fe at 2.13 Å
O ×1 at 0.5580 0.3148 0.0885; neighbours 1 P at 1.52 Å, 1 Fe at 2.05 Å, 1 Li at 2.06 Å
O ×1 at 0.9922 0.2881 0.9266; neighbours 1 P at 1.53 Å, 1 Li at 1.95 Å, 1 Mn at 2.13 Å
O ×1 at 0.3336 0.0738 0.3773; neighbours 1 P at 1.56 Å, 1 Fe at 2.15 Å, 1 Sb at 2.23 Å
O ×1 at 0.0992 0.4588 0.3165; neighbours 1 P at 1.53 Å, 1 Fe at 2.00 Å, 1 Li at 2.40 Å
Volume 450.8 Å³ per formula unit, formation energy -8940 kJ/mol